Relaxed crystal structures (calculated, machine-learned potential, ±0.05 eV/atom)

Cs2NaCrCl6
Space group Fm-3m (No. 225), 40 atoms in the conventional cell
Cell: a = 10.184 Å
Cs ×8 at 0.2500 0.7500 0.7500
Na ×4 at 0.0000 0.5000 0.0000
Cr ×4 at 0.0000 0.0000 0.0000
Cl ×24 at 0.2310 0.0000 0.0000
Volume 264.1 Å³ per formula unit, formation energy -2.007 eV/atom

Cs2CrCl5O4
Space group P1 (No. 1), 12 atoms in the conventional cell
Cell: a = 6.215 Å, b = 7.269 Å, c = 7.607 Å, α = 89.31 °, β = 84.20 °, γ = 81.08 °
Cs ×1 at 0.2163 0.6312 0.1270
Cs ×1 at 0.9430 0.1858 0.6728
Cr ×1 at 0.0370 0.1369 0.1843
Cl ×1 at 0.6758 0.6201 0.3901
Cl ×1 at 0.3918 0.3855 0.7525
Cl ×1 at 0.0954 0.6505 0.6764
Cl ×1 at 0.7581 0.3310 0.1031
Cl ×1 at 0.4647 0.9833 0.4437
O ×1 at 0.1809 0.2546 0.2927
O ×1 at 0.1736 0.0402 0.0101
O ×1 at 0.6164 0.7999 0.5365
O ×1 at 0.9472 0.9811 0.3105
Volume 337.8 Å³ per formula unit, formation energy -1.177 eV/atom

CsCrClO3
Space group Pnma (No. 62), 24 atoms in the conventional cell
Cell: a = 9.781 Å, b = 5.900 Å, c = 8.616 Å
Cs ×4 at 0.2852 0.7500 0.8804
Cr ×4 at 0.0147 0.2500 0.7608
Cl ×4 at 0.6091 0.2500 0.5075
O ×4 at 0.1488 0.7500 0.2177
O ×8 at 0.5633 0.4750 0.8299
Volume 124.3 Å³ per formula unit, formation energy -1.846 eV/atom

CuCrH18N6Cl5
Space group Fd-3c (No. 228), 992 atoms in the conventional cell, origin choice 2
Cell: a = 22.154 Å
H ×192 at 0.2134 0.4043 0.3089
H ×192 at 0.6777 0.4627 0.8359
H ×192 at 0.2470 0.4480 0.3586
N ×192 at 0.7191 0.4483 0.8218
Cl ×64 at 0.9400 0.3100 0.9400
Cl ×96 at 0.1736 0.4236 0.5000
Cr ×32 at 0.7500 0.0000 0.2500
Cu ×32 at 0.0000 0.2500 0.0000
Volume 339.8 Å³ per formula unit, formation energy -0.619 eV/atom

CuCrN6Cl5
Space group P1 (No. 1), 52 atoms in the conventional cell
Cell: a = 9.575 Å, b = 10.081 Å, c = 12.405 Å, α = 95.03 °, β = 94.47 °, γ = 99.91 °
Cr ×1 at 0.3039 0.1760 0.7676
Cr ×1 at 0.2176 0.6191 0.2474
Cr ×1 at 0.5073 0.7353 0.7683
Cr ×1 at 0.8030 0.3054 0.4881
Cu ×1 at 0.5731 0.4267 0.2943
Cu ×1 at 0.8314 0.5079 0.7329
Cu ×1 at 0.2985 0.2629 0.3010
Cu ×1 at 0.1025 0.8222 0.7123
N ×1 at 0.4059 0.1057 0.6346
N ×1 at 0.2941 0.8979 0.2015
N ×1 at 0.5167 0.6904 0.6399
N ×1 at 0.6505 0.9160 0.1064
N ×1 at 0.8823 0.8889 0.4440
N ×1 at 0.1723 0.1998 0.8943
N ×1 at 0.3066 0.7800 0.3502
N ×1 at 0.9517 0.4313 0.5213
N ×1 at 0.3187 0.6081 0.1493
N ×1 at 0.9505 0.8865 0.9512
N ×1 at 0.3340 0.3273 0.7478
N ×1 at 0.9408 0.2388 0.2643
N ×1 at 0.1061 0.2046 0.9622
N ×1 at 0.0436 0.5515 0.1747
N ×1 at 0.9232 0.8081 0.0060
N ×1 at 0.8920 0.2550 0.3402
N ×1 at 0.6027 0.8904 0.7949
N ×1 at 0.4398 0.1515 0.8596
N ×1 at 0.2476 0.8642 0.1054
N ×1 at 0.7040 0.0191 0.1371
N ×1 at 0.2198 0.8085 0.2665
N ×1 at 0.8673 0.9368 0.3688
N ×1 at 0.4587 0.0624 0.5682
N ×1 at 0.8359 0.1844 0.5475
Cl ×1 at 0.5884 0.2369 0.3660
Cl ×1 at 0.6582 0.3959 0.6101
Cl ×1 at 0.2615 0.4705 0.3713
Cl ×1 at 0.2774 0.7298 0.7895
Cl ×1 at 0.6284 0.6422 0.2974
Cl ×1 at 0.8965 0.3575 0.8261
Cl ×1 at 0.3844 0.3097 0.1504
Cl ×1 at 0.1008 0.0360 0.6787
Cl ×1 at 0.5581 0.6904 0.5173
Cl ×1 at 0.1981 0.1341 0.4084
Cl ×1 at 0.9015 0.5866 0.2394
Cl ×1 at 0.8779 0.7093 0.6792
Cl ×1 at 0.5808 0.2518 0.9210
Cl ×1 at 0.4230 0.6120 0.0554
Cl ×1 at 0.6188 0.6033 0.8618
Cl ×1 at 0.9957 0.4876 0.0441
Cl ×1 at 0.3308 0.9763 0.0216
Cl ×1 at 0.7139 0.0060 0.7467
Cl ×1 at 0.0975 0.4301 0.6007
Cl ×1 at 0.2062 0.7713 0.4670
Volume 292.4 Å³ per formula unit, formation energy 0.062 eV/atom

K2Cr3Cl2F6
Space group P2_1/c (No. 14), 26 atoms in the conventional cell
Cell: a = 6.480 Å, b = 11.143 Å, c = 7.416 Å, β = 122.88 °
K ×4 at 0.2040 0.0482 0.8628
Cr ×4 at 0.6640 0.2466 0.2773
Cr ×2 at 0.5000 0.0000 0.5000
Cl ×4 at 0.1648 0.3286 0.9724
F ×4 at 0.3579 0.6867 0.4859
F ×4 at 0.7646 0.0911 0.7466
F ×4 at 0.5561 0.0833 0.2929
Volume 224.8 Å³ per formula unit, formation energy -2.578 eV/atom

CrH12N4ICl2
Space group C2/m (No. 12), 40 atoms in the conventional cell
Cell: a = 9.782 Å, b = 8.453 Å, c = 5.983 Å, β = 109.26 °
Cr ×2 at 0.5000 0.5000 0.5000
H ×8 at 0.8611 0.2736 0.3663
H ×8 at 0.2700 0.6324 0.1997
H ×8 at 0.9133 0.2063 0.1523
I ×2 at 0.0000 0.5000 0.0000
N ×8 at 0.8729 0.1726 0.2816
Cl ×4 at 0.3401 0.5000 0.7141
Volume 233.5 Å³ per formula unit, formation energy -0.611 eV/atom

KCrH18N6Cl4O8
Space group R-3 (No. 148), 114 atoms in the conventional cell
Cell: a = 6.939 Å, c = 27.061 Å
K ×3 at 0.6667 0.3333 0.8333
Cr ×3 at 0.0000 0.0000 0.0000
H ×18 at 0.6927 0.9984 0.9427
H ×18 at 0.7048 0.7771 0.9283
H ×18 at 0.5794 0.7833 0.9793
N ×18 at 0.1250 0.8397 0.9573
Cl ×6 at 0.3333 0.6667 0.8506
Cl ×6 at 0.6667 0.3333 0.9525
O ×6 at 0.3333 0.6667 0.7976
O ×18 at 0.8692 0.0939 0.7979
Volume 376.1 Å³ per formula unit, formation energy -0.562 eV/atom